HgSe polymorphs (computed, ±0.3 kcal/mol)

1) P3_221, 50.8 Å³ per formula unit, relative energy 0.1 kcal/mol; a = 4.262 Å, c = 9.689 Å
   Hg (0.687, 0.687, 0.500): 6 Se at 2.51–3.37 Å
   Se (0.517, 0.517, 0.000): 6 Hg at 2.51–3.37 Å

2) F-43m, 56.4 Å³ per formula unit, relative energy 0.0 kcal/mol; a = 6.087 Å
   Hg (0.500, 0.000, 0.500): 4 Se at 2.64 Å
   Se (0.250, 0.250, 0.750): 4 Hg at 2.64 Å

3) Fm-3m, 45.4 Å³ per formula unit, relative energy 5.8 kcal/mol; a = 5.661 Å
   Hg (0.500, 0.500, 0.000): 6 Se at 2.83 Å
   Se (0.500, 0.500, 0.500): 6 Hg at 2.83 Å